Crystal structures (calculated, from a machine-learned potential, ±3 kJ/mol per atom)

LiDy2Mn4O8
Space group Cm (No. 8), 30 atoms in the conventional cell
Cell: a = 10.538 Å, b = 6.900 Å, c = 6.265 Å, β = 125.36 °
Li ×2; neighbours 4 O at 1.98–2.19 Å
Dy ×2; neighbours 6 O at 2.18–2.43 Å
Dy ×2; neighbours 6 O at 2.14–2.76 Å
Mn ×4; neighbours 6 O at 2.14–2.38 Å
Mn ×2; neighbours 5 O at 2.06–2.25 Å
Mn ×2; neighbours 5 O at 1.92–2.20 Å
O ×2; neighbours 3 Mn at 2.06–2.38 Å, 2 Dy at 2.16–2.36 Å
O ×4; neighbours 3 Mn at 1.92–2.14 Å, 1 Dy at 2.19 Å
O ×2; neighbours 1 Li at 2.19 Å, 2 Dy at 2.21–2.44 Å, 2 Mn at 2.23 Å
O ×4; neighbours 3 Mn at 1.97–2.25 Å, 1 Li at 1.98 Å, 1 Dy at 2.26 Å
O ×2; neighbours 2 Dy at 2.14–2.43 Å, 3 Mn at 2.20–2.35 Å
O ×2; neighbours 1 Li at 1.99 Å, 2 Mn at 2.15 Å, 2 Dy at 2.18–2.76 Å
Volume 185.7 Å³ per formula unit, formation energy -3658 kJ/mol

Li3DyN6O18
Space group P2_1/c (No. 14), 112 atoms in the conventional cell
Cell: a = 7.678 Å, b = 7.451 Å, c = 24.509 Å, β = 105.54 °
Li ×4; neighbours 5 O at 1.95–2.26 Å
Li ×4; neighbours 4 O at 1.91–2.01 Å
Li ×4; neighbours 5 O at 1.99–2.39 Å
Dy ×4; neighbours 10 O at 2.41–2.53 Å
N ×4; neighbours 3 O at 1.22–1.27 Å
N ×4; neighbours 3 O at 1.20–1.28 Å
N ×4; neighbours 3 O at 1.23–1.26 Å
N ×4; neighbours 3 O at 1.21–1.30 Å
N ×4; neighbours 3 O at 1.22–1.28 Å
N ×4; neighbours 3 O at 1.22–1.28 Å
O ×4; neighbours 1 N at 1.27 Å, 1 Li at 1.98 Å, 1 Dy at 2.41 Å
O ×4; neighbours 1 N at 1.26 Å, 1 Li at 2.22 Å, 1 Dy at 2.53 Å
O ×4; neighbours 1 N at 1.26 Å, 1 Dy at 2.41 Å
O ×4; neighbours 1 N at 1.20 Å
O ×4; neighbours 1 N at 1.21 Å, 1 Li at 2.39 Å
O ×4; neighbours 1 N at 1.26 Å, 1 Dy at 2.45 Å
O ×4; neighbours 1 N at 1.23 Å, 1 Li at 2.00 Å
O ×4; neighbours 1 N at 1.22 Å
O ×4; neighbours 1 N at 1.28 Å, 1 Li at 2.03 Å, 1 Dy at 2.48 Å
O ×4; neighbours 1 N at 1.22 Å, 1 Li at 1.96 Å
O ×4; neighbours 1 N at 1.30 Å, 1 Li at 2.05 Å, 1 Dy at 2.44 Å
O ×4; neighbours 1 N at 1.25 Å, 1 Dy at 2.45 Å
O ×4; neighbours 1 N at 1.28 Å, 1 Li at 2.01 Å, 1 Dy at 2.43 Å
O ×4; neighbours 1 N at 1.22 Å, 1 Li at 2.07 Å
O ×4; neighbours 1 N at 1.25 Å, 1 Dy at 2.48 Å
O ×4; neighbours 1 N at 1.28 Å, 1 Li at 1.99 Å, 1 Dy at 2.42 Å
O ×4; neighbours 1 N at 1.27 Å, 2 Li at 1.91–1.95 Å
O ×4; neighbours 1 N at 1.26 Å, 2 Li at 1.92–2.26 Å
Volume 337.7 Å³ per formula unit, formation energy -2743 kJ/mol

LiDyO3
Space group Amm2 (No. 38), 10 atoms in the conventional cell
Cell: a = 4.371 Å, b = 3.949 Å, c = 6.749 Å
Li ×2; neighbours 6 O at 1.97–2.19 Å
Dy ×2; neighbours 7 O at 2.23–2.34 Å
O ×2; neighbours 2 Li at 2.19 Å, 3 Dy at 2.23–2.28 Å
O ×4; neighbours 1 O at 1.50 Å, 2 Li at 1.97 Å, 2 Dy at 2.34 Å
Volume 58.3 Å³ per formula unit, formation energy -1214 kJ/mol

LiDyO2
Space group Pnma (No. 62), 16 atoms in the conventional cell
Cell: a = 11.149 Å, b = 3.374 Å, c = 5.258 Å
Li ×4; neighbours 4 O at 1.90–2.16 Å
Dy ×4; neighbours 6 O at 2.21–2.39 Å
O ×4; neighbours 1 Li at 1.90 Å, 3 Dy at 2.21–2.23 Å
O ×4; neighbours 3 Li at 1.91–2.16 Å, 3 Dy at 2.35–2.39 Å
Volume 49.4 Å³ per formula unit, formation energy -1239 kJ/mol


Crystal structures (±1.2 kcal/mol per atom)

### LiDyS2O8
Space group P-4n2 (No. 118), 24 atoms in the conventional cell
Cell: a = 7.456 Å, c = 5.891 Å
Li ×2 at 0.5000 0.0000 0.2500; neighbours 4 O at 1.85 Å
Dy ×2 at 0.5000 0.0000 0.7500; neighbours 8 O at 2.36–2.41 Å
S ×4 at 0.2772 0.2228 0.2500; neighbours 4 O at 1.46–1.49 Å
O ×8 at 0.4109 0.1826 0.0687; neighbours 1 S at 1.49 Å, 1 Li at 1.85 Å, 1 Dy at 2.41 Å
O ×8 at 0.0947 0.2068 0.1607; neighbours 1 S at 1.46 Å, 1 Dy at 2.36 Å
Volume 163.8 Å³ per formula unit, formation energy -606 kcal/mol
Same arrangement of atoms: LiLuS2O8, LiPrS2O8, LiSmS2O8

---

### LiDyW2O8
Space group P2/c (No. 13), 24 atoms in the conventional cell
Cell: a = 4.971 Å, b = 5.780 Å, c = 10.814 Å, β = 112.70 °
Li ×2 at 0.5000 0.2469 0.2500; neighbours 4 O at 2.06 Å
Dy ×2 at 0.0000 0.7015 0.2500; neighbours 8 O at 2.21–2.86 Å
W ×4 at 0.7664 0.1818 0.0185; neighbours 6 O at 1.77–2.25 Å
O ×4 at 0.2082 0.6232 0.1041; neighbours 1 W at 1.78 Å, 1 Dy at 2.24 Å
O ×4 at 0.7251 0.3715 0.1386; neighbours 1 W at 1.77 Å, 1 Li at 2.06 Å, 1 Dy at 2.38 Å
O ×4 at 0.1427 0.0782 0.1156; neighbours 2 W at 1.86–2.25 Å, 1 Li at 2.06 Å, 1 Dy at 2.86 Å
O ×4 at 0.6413 0.8898 0.0944; neighbours 2 W at 1.96–2.07 Å, 1 Dy at 2.21 Å
Volume 143.3 Å³ per formula unit, formation energy -748 kcal/mol

---

### LiDy2Pt
Space group Fm-3m (No. 225), 16 atoms in the conventional cell
Cell: a = 6.961 Å
Li ×4 at 0.0000 0.0000 0.0000; neighbours 8 Dy at 3.01 Å
Dy ×8 at 0.7500 0.2500 0.7500; neighbours 4 Pt at 3.01 Å, 4 Li at 3.01 Å, 6 Dy at 3.48 Å
Pt ×4 at 0.0000 0.0000 0.5000; neighbours 8 Dy at 3.01 Å
Volume 84.3 Å³ per formula unit, formation energy -59 kcal/mol
Same arrangement of atoms: Ba2AuSb, Sr2PdPt, Ba2TlPb, MgPm2Tl

---

### LiDy2Rh
Space group Fm-3m (No. 225), 16 atoms in the conventional cell
Cell: a = 6.911 Å
Li ×4 at 0.0000 0.5000 0.0000; neighbours 8 Dy at 2.99 Å
Dy ×8 at 0.2500 0.2500 0.7500; neighbours 4 Li at 2.99 Å, 4 Rh at 2.99 Å, 6 Dy at 3.46 Å
Rh ×4 at 0.0000 0.5000 0.5000; neighbours 8 Dy at 2.99 Å
Volume 82.5 Å³ per formula unit, formation energy -40 kcal/mol
Same arrangement of atoms: Sc2PdAl, La2ZnGa, MgY2Zn, MgY2Ga